Polymorphs of Ba2MgSmSbO6 (calculated, from a machine-learned potential, ±1.7 kcal/mol)

1) P1, 252.8 Å³ per formula unit, relative energy 15.8 kcal/mol; a = 6.148 Å, b = 6.821 Å, c = 7.353 Å, α = 67.1 °, β = 66.2 °, γ = 69.4 °
   Ba: 5 to 6 O at 2.54–3.49 Å
   Sm: 5 O at 2.09–2.52 Å
   Mg: 4 O at 1.93–2.06 Å
   Sb: 3 O at 1.93–1.98 Å
   O: 0 to 1 Sm at 2.09–2.52 Å, 1 to 3 Ba at 2.54–3.49 Å, 0 to 1 Sb at 1.93–1.98 Å, 0 to 1 Mg at 1.93–2.06 Å
2) P1, 202.0 Å³ per formula unit, relative energy 3.2 kcal/mol; a = 6.022 Å, b = 6.047 Å, c = 7.239 Å, α = 91.0 °, β = 114.2 °, γ = 119.2 °
   Ba: 6 to 9 O at 2.56–3.55 Å
   Sm: 6 O at 2.26–2.44 Å
   Mg: 3 O at 1.89 Å
   Sb: 3 O at 1.91–1.96 Å
   O: 0 to 1 Sb at 1.91–1.96 Å, 1 Sm at 2.26–2.44 Å, 1 to 3 Ba at 2.56–3.55 Å, 0 to 1 Mg at 1.89 Å
3) P1, 219.1 Å³ per formula unit, relative energy 0.0 kcal/mol; a = 5.908 Å, b = 6.615 Å, c = 6.811 Å, α = 62.5 °, β = 69.9 °, γ = 73.4 °
   Ba: 5 O at 2.53–2.78 Å
   Sm: 6 O at 2.29–2.42 Å
   Mg: 4 O at 1.90–2.11 Å
   Sb: 4 O at 1.98–2.19 Å
   O: 0 to 1 Sb at 1.98–2.19 Å, 1 Sm at 2.29–2.42 Å, 1 to 2 Ba at 2.53–2.78 Å, 0 to 1 Mg at 1.90–2.11 Å

Polymorphs of NaSm3Ti2Sb2O14 (±7 meV/atom)

A) P2/c, 269.6 Å³ per formula unit, relative energy 0 meV/atom; a = 7.282 Å, b = 7.221 Å, c = 12.541 Å, β = 125.2 °
   Na: 8 O at 2.26–2.67 Å
   Sm: 8 O at 2.20–2.64 Å
   Ti: 6 O at 1.94–1.98 Å
   Sb: 6 O at 1.95–1.99 Å
   O: 0 to 2 Sb at 1.95–1.99 Å, 0 to 2 Ti at 1.94–1.98 Å, 1 to 3 Sm at 2.20–2.64 Å, 0 to 1 Na at 2.26–2.67 Å
B) C2/m, 269.3 Å³ per formula unit, relative energy 2 meV/atom; a = 12.435 Å, b = 7.320 Å, c = 7.179 Å, β = 124.5 °
   Na: 8 O at 2.26–2.64 Å
   Sm: 8 O at 2.20–2.59 Å
   Ti: 6 O at 1.93–1.97 Å
   Sb: 6 O at 1.96–1.99 Å
   O: 0 to 2 Ti at 1.93–1.97 Å, 1 to 3 Sm at 2.20–2.59 Å, 0 to 2 Sb at 1.96–1.99 Å, 0 to 1 Na at 2.26–2.64 Å